# Relaxed crystal structure (calculated, machine-learned potential, ±5 kJ/mol per atom)

### LiSmSn
Space group P6_3mc (No. 186), 24 atoms in the conventional cell
Cell: a = 9.337 Å, c = 7.527 Å
Li ×6 at 0.1667 0.3334 0.2114; neighbours 4 Sn at 2.70–3.31 Å, 6 Sm at 3.12–3.47 Å
Li ×2 at 0.3333 0.6667 0.8253; neighbours 4 Sn at 2.72–3.08 Å, 6 Sm at 3.19–3.47 Å
Sm ×6 at 0.5120 0.0241 0.0052; neighbours 6 Li at 3.19–3.47 Å, 6 Sn at 3.22–3.37 Å, 6 Sm at 3.78–4.67 Å
Sm ×2 at 0.0000 0.0000 0.0023; neighbours 6 Li at 3.12–3.47 Å, 6 Sn at 3.20–3.38 Å, 8 Sm at 3.76–4.67 Å
Sn ×6 at 0.1667 0.3334 0.7722; neighbours 4 Li at 2.72–3.31 Å, 6 Sm at 3.20–3.38 Å
Sn ×2 at 0.3333 0.6667 0.2349; neighbours 4 Li at 2.70–3.08 Å, 6 Sm at 3.22–3.37 Å
Volume 71.0 Å³ per formula unit, formation energy −220 kJ/mol